## Crystal structures (calculated, ±0.7 kcal/mol per atom)

MgNi2Ti2O6
Space group P1 (No. 1), 11 atoms in the conventional cell
Cell: a = 5.199 Å, b = 5.269 Å, c = 5.379 Å, α = 116.53 °, β = 92.46 °, γ = 114.01 °
Mg ×1 at 0.7994 0.1327 0.2970; neighbours 5 O at 1.95–2.16 Å
Ti ×1 at 0.5051 0.6281 0.7522; neighbours 6 O at 1.87–2.47 Å
Ti ×1 at 0.1001 0.7859 0.4092; neighbours 5 O at 1.91–2.02 Å, 1 Ni at 2.40 Å
Ni ×1 at 0.9743 0.4418 0.8958; neighbours 4 O at 1.94–2.08 Å, 1 Ti at 2.40 Å
Ni ×1 at 0.4431 0.2962 0.1124; neighbours 6 O at 2.02–2.15 Å
O ×1 at 0.6653 0.0692 0.8834; neighbours 1 Ti at 1.87 Å, 2 Ni at 1.94–2.05 Å, 1 Mg at 2.14 Å
O ×1 at 0.2216 0.4762 0.3778; neighbours 2 Ti at 1.92–2.05 Å, 1 Ni at 2.02 Å, 1 Mg at 2.07 Å
O ×1 at 0.2125 0.2068 0.7237; neighbours 2 Ti at 1.91–2.05 Å, 2 Ni at 2.06–2.12 Å
O ×1 at 0.7698 0.7028 0.1230; neighbours 1 Mg at 1.96 Å, 2 Ti at 2.02–2.16 Å, 2 Ni at 2.08–2.10 Å
O ×1 at 0.7658 0.5258 0.5085; neighbours 1 Mg at 1.95 Å, 2 Ti at 1.99 Å, 1 Ni at 2.13 Å
O ×1 at 0.3263 0.8843 0.1632; neighbours 2 Ti at 1.91–2.47 Å, 2 Ni at 2.04–2.15 Å, 1 Mg at 2.16 Å
Volume 115.8 Å³ per formula unit, formation energy −570 kcal/mol

Mg14NiTiO16
Space group Pmmm (No. 47), 32 atoms in the conventional cell
Cell: a = 4.180 Å, b = 8.373 Å, c = 8.526 Å
Mg ×1 at 0.5000 0.0000 0.5000; neighbours 6 O at 2.03–2.14 Å
Mg ×1 at 0.5000 0.0000 0.0000; neighbours 6 O at 2.07–2.12 Å
Mg ×2 at 0.0000 0.5000 0.7404; neighbours 6 O at 2.05–2.21 Å
Mg ×2 at 0.0000 0.0000 0.7483; neighbours 6 O at 2.09–2.15 Å
Mg ×2 at 0.0000 0.7471 0.5000; neighbours 6 O at 2.07–2.13 Å
Mg ×2 at 0.0000 0.7527 0.0000; neighbours 6 O at 2.07–2.13 Å
Mg ×4 at 0.5000 0.7507 0.7443; neighbours 6 O at 2.08–2.18 Å
Ti ×1 at 0.5000 0.5000 0.0000; neighbours 6 O at 1.92–2.11 Å
Ni ×1 at 0.5000 0.5000 0.5000; neighbours 6 O at 2.09–2.34 Å
O ×2 at 0.5000 0.7571 0.5000; neighbours 5 Mg at 2.03–2.09 Å, 1 Ni at 2.15 Å
O ×2 at 0.5000 0.7522 0.0000; neighbours 5 Mg at 2.07–2.18 Å, 1 Ti at 2.11 Å
O ×4 at 0.0000 0.7484 0.7502; neighbours 6 Mg at 2.08–2.13 Å
O ×1 at 0.0000 0.5000 0.5000; neighbours 4 Mg at 2.05–2.07 Å, 2 Ni at 2.09 Å
O ×1 at 0.0000 0.5000 0.0000; neighbours 2 Ti at 2.09 Å, 4 Mg at 2.12–2.21 Å
O ×1 at 0.0000 0.0000 0.5000; neighbours 6 Mg at 2.09–2.12 Å
O ×1 at 0.0000 0.0000 0.0000; neighbours 6 Mg at 2.07–2.15 Å
O ×2 at 0.5000 0.5000 0.7745; neighbours 1 Ti at 1.92 Å, 4 Mg at 2.11 Å, 1 Ni at 2.34 Å
O ×2 at 0.5000 0.0000 0.7515; neighbours 6 Mg at 2.09–2.14 Å
Volume 298.4 Å³ per formula unit, formation energy −2184 kcal/mol

MgNiTi2O6
Space group R3 (No. 146), 30 atoms in the conventional cell
Cell: a = 5.022 Å, c = 13.785 Å
Mg ×3 at 0.3333 0.6667 0.0208; neighbours 6 O at 2.03–2.14 Å
Ti ×3 at 0.6667 0.3333 0.1893; neighbours 6 O at 1.86–2.09 Å
Ti ×3 at 0.0000 0.0000 0.1444; neighbours 6 O at 1.86–2.08 Å
Ni ×3 at 0.3333 0.6667 0.3157; neighbours 6 O at 2.04–2.10 Å
O ×9 at 0.9620 0.6484 0.0861; neighbours 2 Ti at 1.86–2.09 Å, 1 Mg at 2.03 Å, 1 Ni at 2.10 Å
O ×9 at 0.7020 0.6857 0.2461; neighbours 2 Ti at 1.86–2.08 Å, 1 Ni at 2.04 Å, 1 Mg at 2.14 Å
Volume 100.4 Å³ per formula unit, formation energy −664 kcal/mol